Crystal structures (calculated, ±0.03 eV/atom)

### NaMg6TiO8
Space group P4/mmm (No. 123), 16 atoms in the conventional cell
Cell: a = 4.203 Å, c = 8.560 Å
Na ×1 at 0.0000 0.0000 0.0000
Mg ×1 at 0.5000 0.5000 0.5000
Mg ×1 at 0.0000 0.0000 0.5000
Mg ×4 at 0.0000 0.5000 0.7462
Ti ×1 at 0.5000 0.5000 0.0000
O ×2 at 0.5000 0.5000 0.7542
O ×2 at 0.0000 0.0000 0.7355
O ×2 at 0.0000 0.5000 0.0000
O ×2 at 0.0000 0.5000 0.5000
Volume 151.2 Å³ per formula unit, formation energy -2.941 eV/atom
Same arrangement of atoms: RbMg6MnO8, Mg6NiMnO8, Mg6ZnHfO8, Mg6CrFeO8

### NaMg30TiO32
Space group P4/mmm (No. 123), 64 atoms in the conventional cell
Cell: a = 8.407 Å, c = 8.389 Å
Na ×1 at 0.5000 0.5000 0.5000
Mg ×2 at 0.0000 0.5000 0.0000
Mg ×2 at 0.0000 0.5000 0.5000
Mg ×1 at 0.0000 0.0000 0.0000
Mg ×1 at 0.0000 0.0000 0.5000
Mg ×8 at 0.7532 0.5000 0.2546
Mg ×8 at 0.7503 0.0000 0.2510
Mg ×4 at 0.7516 0.7516 0.0000
Mg ×4 at 0.7491 0.7491 0.5000
Ti ×1 at 0.5000 0.5000 0.0000
O ×4 at 0.5000 0.7502 0.0000
O ×4 at 0.5000 0.7621 0.5000
O ×4 at 0.0000 0.7501 0.0000
O ×4 at 0.0000 0.7519 0.5000
O ×8 at 0.7494 0.7494 0.2493
O ×2 at 0.5000 0.5000 0.2329
O ×4 at 0.0000 0.5000 0.2469
O ×2 at 0.0000 0.0000 0.2489
Volume 592.9 Å³ per formula unit, formation energy -3.090 eV/atom
Same arrangement of atoms: LiMg30TiO32, KMg30TiO32, Mg30YFeO32, Mg30CdSnO32

* * *

Crystal structures (±0.05 eV per atom)

NaMg14YO16
Space group P4/mmm (No. 123), 32 atoms in the conventional cell
Cell: a = 8.528 Å, c = 4.282 Å
Na ×1 at 0.5000 0.5000 0.0000; neighbours 6 O at 2.14–2.25 Å
Y ×1 at 0.0000 0.0000 0.0000; neighbours 6 O at 2.14–2.20 Å
Mg ×2 at 0.5000 0.0000 0.0000; neighbours 6 O at 2.02–2.14 Å
Mg ×4 at 0.2648 0.0000 0.5000; neighbours 6 O at 2.01–2.26 Å
Mg ×4 at 0.2561 0.5000 0.5000; neighbours 6 O at 2.08–2.18 Å
Mg ×4 at 0.2604 0.2604 0.0000; neighbours 6 O at 2.05–2.22 Å
O ×4 at 0.0000 0.2575 0.0000; neighbours 5 Mg at 2.07–2.22 Å, 1 Y at 2.20 Å
O ×4 at 0.5000 0.2367 0.0000; neighbours 5 Mg at 2.02–2.15 Å, 1 Na at 2.25 Å
O ×4 at 0.2484 0.2484 0.5000; neighbours 6 Mg at 2.12–2.15 Å
O ×1 at 0.0000 0.0000 0.5000; neighbours 2 Y at 2.14 Å, 4 Mg at 2.26 Å
O ×2 at 0.5000 0.0000 0.5000; neighbours 6 Mg at 2.01–2.18 Å
O ×1 at 0.5000 0.5000 0.5000; neighbours 4 Mg at 2.08 Å, 2 Na at 2.14 Å
Volume 311.4 Å³ per formula unit, formation energy -97.81 eV per formula unit
Same arrangement of atoms: Mg14CdHfO16, Mg14TiNbO16, Mg14CoTiO16, Mg14NiTiO16

NaMg6YO8
Space group P4/mmm (No. 123), 16 atoms in the conventional cell
Cell: a = 4.341 Å, c = 8.690 Å
Na ×1 at 0.5000 0.5000 0.0000; neighbours 6 O at 2.17–2.33 Å
Y ×1 at 0.0000 0.0000 0.0000; neighbours 6 O at 2.17–2.27 Å
Mg ×1 at 0.0000 0.0000 0.5000; neighbours 6 O at 2.08–2.17 Å
Mg ×1 at 0.5000 0.5000 0.5000; neighbours 6 O at 2.02–2.17 Å
Mg ×4 at 0.0000 0.5000 0.2624; neighbours 6 O at 2.06–2.28 Å
O ×2 at 0.0000 0.0000 0.2612; neighbours 5 Mg at 2.08–2.17 Å, 1 Y at 2.27 Å
O ×2 at 0.5000 0.5000 0.2678; neighbours 5 Mg at 2.02–2.17 Å, 1 Na at 2.33 Å
O ×2 at 0.0000 0.5000 0.0000; neighbours 2 Na at 2.17 Å, 2 Y at 2.17 Å, 2 Mg at 2.28 Å
O ×2 at 0.0000 0.5000 0.5000; neighbours 6 Mg at 2.06–2.17 Å
Volume 163.8 Å³ per formula unit, formation energy -48.42 eV per formula unit
Same arrangement of atoms: CaMg6NiO8, Mg6CoMnO8, Mg6CuNbO8, Mg6CuCrO8

NaMgP
Space group F-43m (No. 216), 12 atoms in the conventional cell
Cell: a = 6.303 Å
Na ×4 at 0.0000 0.5000 0.5000; neighbours 4 P at 2.73 Å, 6 Mg at 3.15 Å
Mg ×4 at 0.5000 0.0000 0.0000; neighbours 4 P at 2.73 Å, 6 Na at 3.15 Å
P ×4 at 0.7500 0.7500 0.2500; neighbours 4 Na at 2.73 Å, 4 Mg at 2.73 Å
Volume 62.6 Å³ per formula unit, formation energy -1.97 eV per formula unit
Same arrangement of atoms: MoRhBi, ZrNiBi, IrCuTl, TiCoSb

Na2MgPb
Space group P6_3/mmc (No. 194), 8 atoms in the conventional cell
Cell: a = 5.055 Å, c = 10.040 Å
Na ×4 at 0.6667 0.3333 0.4208; neighbours 4 Pb at 3.31–3.38 Å, 4 Na at 3.32–3.43 Å, 3 Mg at 3.38 Å
Mg ×2 at 0.0000 0.0000 0.7500; neighbours 3 Pb at 2.92 Å, 6 Na at 3.38 Å
Pb ×2 at 0.6667 0.3333 0.7500; neighbours 3 Mg at 2.92 Å, 8 Na at 3.31–3.38 Å
Volume 111.1 Å³ per formula unit, formation energy -0.89 eV per formula unit
Same arrangement of atoms: Li2CuAs, Li2ZnSi, Na2MgSn, Li2ZnGe

RbNaMg6
Space group P1 (No. 1), 16 atoms in the conventional cell
Cell: a = 3.268 Å, b = 8.107 Å, c = 17.679 Å, α = 89.89 °, β = 89.67 °, γ = 89.99 °
Rb ×1 at 0.5078 0.3745 0.7989; neighbours 2 Rb at 3.27 Å, 9 Mg at 3.61–3.96 Å, 2 Na at 4.08 Å
Rb ×1 at 0.5120 0.3745 0.2989; neighbours 2 Rb at 3.27 Å, 9 Mg at 3.61–3.98 Å, 2 Na at 4.08 Å
Na ×1 at 0.4953 0.8744 0.8265; neighbours 2 Na at 3.27 Å, 5 Mg at 3.53–3.79 Å, 2 Rb at 4.08 Å
Na ×1 at 0.4831 0.8745 0.3267; neighbours 2 Na at 3.27 Å, 5 Mg at 3.53–3.80 Å, 2 Rb at 4.08 Å
Mg ×1 at 0.5040 0.8750 0.5265; neighbours 10 Mg at 3.09–3.27 Å, 1 Na at 3.53 Å
Mg ×1 at 0.5007 0.3753 0.5946; neighbours 10 Mg at 3.15–3.27 Å, 1 Rb at 3.61 Å
Mg ×1 at 0.9999 0.5739 0.9725; neighbours 8 Mg at 3.09–3.33 Å, 2 Rb at 3.83 Å
Mg ×1 at 0.9998 0.1769 0.9730; neighbours 8 Mg at 3.09–3.33 Å, 2 Rb at 3.83 Å
Mg ×1 at 0.0010 0.6854 0.6540; neighbours 8 Mg at 3.07–3.33 Å, 2 Na at 3.79 Å, 2 Rb at 3.93–3.96 Å
Mg ×1 at 0.0007 0.0644 0.6540; neighbours 8 Mg at 3.07–3.33 Å, 2 Na at 3.79 Å, 2 Rb at 3.93–3.96 Å
Mg ×1 at 0.4992 0.8752 0.0265; neighbours 10 Mg at 3.09–3.27 Å, 1 Na at 3.53 Å
Mg ×1 at 0.4958 0.3753 0.0946; neighbours 10 Mg at 3.14–3.27 Å, 1 Rb at 3.61 Å
Mg ×1 at 0.0044 0.5740 0.4726; neighbours 8 Mg at 3.09–3.33 Å, 2 Rb at 3.84 Å
Mg ×1 at 0.0046 0.1770 0.4730; neighbours 8 Mg at 3.09–3.33 Å, 2 Rb at 3.83 Å
Mg ×1 at 0.9956 0.6855 0.1538; neighbours 8 Mg at 3.07–3.33 Å, 2 Na at 3.78–3.80 Å, 2 Rb at 3.92–3.98 Å
Mg ×1 at 0.9961 0.0643 0.1540; neighbours 8 Mg at 3.07–3.33 Å, 2 Na at 3.78–3.80 Å, 2 Rb at 3.92–3.98 Å
Volume 234.2 Å³ per formula unit, formation energy 1.02 eV per formula unit

RbNaMg6
Space group Amm2 (No. 38), 16 atoms in the conventional cell
Cell: a = 5.344 Å, b = 7.130 Å, c = 12.107 Å
Rb ×2 at 0.5000 0.5000 0.1920; neighbours 2 Na at 3.27 Å, 10 Mg at 3.52–3.61 Å, 2 Rb at 5.34 Å
Na ×2 at 0.0000 0.5000 0.3472; neighbours 8 Mg at 3.17–3.58 Å, 2 Rb at 3.27 Å
Mg ×4 at 0.0000 0.2324 0.0704; neighbours 1 Na at 3.17 Å, 6 Mg at 3.20–3.45 Å, 2 Rb at 3.60 Å
Mg ×2 at 0.0000 0.5000 0.8201; neighbours 8 Mg at 3.35–3.45 Å, 2 Na at 3.58 Å
Mg ×4 at 0.5000 0.2850 0.9290; neighbours 6 Mg at 3.07–3.35 Å, 2 Na at 3.50 Å, 2 Rb at 3.52–3.53 Å
Mg ×2 at 0.5000 0.5000 0.6429; neighbours 8 Mg at 3.26–3.43 Å, 2 Rb at 3.61 Å
Volume 230.7 Å³ per formula unit, formation energy 1.81 eV per formula unit

RbNaMg14
Space group Amm2 (No. 38), 32 atoms in the conventional cell
Cell: a = 10.870 Å, b = 6.392 Å, c = 11.699 Å
Rb ×2 at 0.5000 0.0000 0.6636; neighbours 2 Na at 3.20 Å, 10 Mg at 3.33–3.53 Å
Na ×2 at 0.5000 0.5000 0.6634; neighbours 2 Rb at 3.20 Å, 10 Mg at 3.31–3.51 Å
Mg ×2 at 0.0000 0.5000 0.6751; neighbours 12 Mg at 3.13–3.42 Å
Mg ×2 at 0.0000 0.0000 0.6725; neighbours 12 Mg at 3.14–3.38 Å
Mg ×4 at 0.5000 0.7459 0.4147; neighbours 6 Mg at 3.14–3.39 Å, 2 Na at 3.31–3.36 Å, 2 Rb at 3.33 Å
Mg ×4 at 0.0000 0.7518 0.4170; neighbours 12 Mg at 3.11–3.42 Å
Mg ×8 at 0.2266 0.7467 0.5793; neighbours 9 Mg at 3.11–3.43 Å, 1 Na at 3.51 Å, 1 Rb at 3.53 Å
Mg ×4 at 0.2518 0.0000 0.3348; neighbours 11 Mg at 3.20–3.39 Å, 1 Na at 3.36 Å
Mg ×4 at 0.2367 0.5000 0.3378; neighbours 11 Mg at 3.17–3.43 Å, 1 Rb at 3.51 Å
Volume 406.5 Å³ per formula unit, formation energy 2.17 eV per formula unit

Na3MgSbS4
Space group P1 (No. 1), 9 atoms in the conventional cell
Cell: a = 5.664 Å, b = 6.495 Å, c = 7.203 Å, α = 86.54 °, β = 67.67 °, γ = 65.88 °
Na ×1 at 0.4036 0.9527 0.3767; neighbours 5 S at 2.72–2.94 Å
Na ×1 at 0.6237 0.3009 0.5956; neighbours 5 S at 2.82–2.98 Å
Na ×1 at 0.8198 0.7225 0.8661; neighbours 3 S at 2.61–2.79 Å
Mg ×1 at 0.2124 0.4886 0.2761; neighbours 4 S at 2.37–2.56 Å
Sb ×1 at 0.0233 0.1150 0.0169; neighbours 3 S at 2.41–2.48 Å
S ×1 at 0.0863 0.3643 0.6012; neighbours 1 Mg at 2.37 Å, 4 Na at 2.61–2.88 Å
S ×1 at 0.6952 0.4844 0.1978; neighbours 1 Sb at 2.41 Å, 1 Mg at 2.56 Å, 3 Na at 2.79–2.98 Å
S ×1 at 0.9540 0.9048 0.3185; neighbours 1 Mg at 2.46 Å, 1 Sb at 2.48 Å, 3 Na at 2.82–2.87 Å
S ×1 at 0.4316 0.1667 0.0012; neighbours 1 Sb at 2.43 Å, 1 Mg at 2.52 Å, 3 Na at 2.76–2.94 Å
Volume 222.3 Å³ per formula unit, formation energy -10.00 eV per formula unit